# Relaxed crystal structures (computed, ±0.05 eV/atom)

CeCoGe2
Space group Cmcm (No. 63), 16 atoms in the conventional cell
Cell: a = 4.221 Å, b = 16.684 Å, c = 4.183 Å
Ce ×4; neighbours 10 Ge at 3.15–3.31 Å, 5 Co at 3.21–3.49 Å, 6 Ce at 4.18–4.22 Å
Co ×4; neighbours 5 Ge at 2.29–2.40 Å, 5 Ce at 3.21–3.49 Å
Ge ×4; neighbours 1 Co at 2.29 Å, 2 Ge at 2.56 Å, 6 Ce at 3.16–3.31 Å
Ge ×4; neighbours 4 Co at 2.38–2.40 Å, 4 Ce at 3.15 Å
Volume 73.7 Å³ per formula unit, formation energy -0.779 eV/atom

CeCo2Ge2
Space group I4/mmm (No. 139), 10 atoms in the conventional cell
Cell: a = 4.032 Å, c = 10.176 Å
Ce ×2; neighbours 10 Ge at 3.14–3.76 Å, 8 Co at 3.25 Å, 4 Ce at 4.03 Å
Co ×4; neighbours 4 Ge at 2.35 Å, 4 Co at 2.85 Å, 4 Ce at 3.25 Å
Ge ×4; neighbours 4 Co at 2.35 Å, 1 Ge at 2.65 Å, 5 Ce at 3.14–3.76 Å
Volume 82.7 Å³ per formula unit, formation energy -0.702 eV/atom
Same arrangement of atoms: HoIr2Si2, LaCu2Si2, DyFe2Si2, ZrFe2Si2

Ce3CoGe2
Space group Pnma (No. 62), 24 atoms in the conventional cell
Cell: a = 11.906 Å, b = 4.266 Å, c = 11.217 Å
Ce ×4; neighbours 1 Co at 2.82 Å, 5 Ge at 3.03–3.30 Å, 11 Ce at 3.70–4.27 Å
Ce ×4; neighbours 2 Co at 2.88 Å, 5 Ge at 3.05–3.49 Å, 10 Ce at 3.49–4.27 Å
Ce ×4; neighbours 5 Ge at 3.01–3.11 Å, 3 Co at 3.06 Å, 9 Ce at 3.49–4.27 Å
Co ×4; neighbours 3 Ge at 2.54 Å, 6 Ce at 2.82–3.07 Å
Ge ×4; neighbours 2 Co at 2.54 Å, 7 Ce at 3.01–3.14 Å
Ge ×4; neighbours 1 Co at 2.55 Å, 8 Ce at 3.10–3.49 Å
Volume 142.4 Å³ per formula unit, formation energy -0.767 eV/atom

### CeRuCoGe2
Space group I-4m2 (No. 119), 10 atoms in the conventional cell
Cell: a = 4.127 Å, c = 10.200 Å
Ce ×2; neighbours 10 Ge at 3.21–3.77 Å, 4 Ru at 3.28 Å, 4 Co at 3.28 Å, 4 Ce at 4.13 Å
Co ×2; neighbours 4 Ge at 2.40 Å, 4 Ru at 2.92 Å, 4 Ce at 3.28 Å
Ge ×4; neighbours 2 Co at 2.40 Å, 2 Ru at 2.40 Å, 1 Ge at 2.66 Å, 5 Ce at 3.21–3.77 Å
Ru ×2; neighbours 4 Ge at 2.40 Å, 4 Co at 2.92 Å, 4 Ce at 3.28 Å
Volume 86.9 Å³ per formula unit, formation energy -0.723 eV/atom
Same arrangement of atoms: UMnFeSi2, PrMnCoGe2

### Co17Ce2H3
Space group P6_3/mmc (No. 194), 44 atoms in the conventional cell
Cell: a = 8.410 Å, c = 8.069 Å
Ce ×2; neighbours 3 H at 2.45 Å, 20 Co at 2.87–3.16 Å
Ce ×2; neighbours 3 H at 2.41 Å, 6 Co at 3.01 Å
Co ×12; neighbours 1 H at 1.83 Å, 10 Co at 2.32–2.65 Å, 2 Ce at 3.01–3.07 Å
Co ×4; neighbours 13 Co at 2.33–2.65 Å, 1 Ce at 2.87 Å
Co ×12; neighbours 1 H at 1.84 Å, 9 Co at 2.43–2.62 Å, 1 Ce at 3.03 Å
Co ×6; neighbours 10 Co at 2.39–2.57 Å, 2 Ce at 3.16 Å
H ×6; neighbours 4 Co at 1.83 Å, 2 Ce at 2.41–2.45 Å
Volume 247.1 Å³ per formula unit, formation energy -0.112 eV/atom
Same arrangement of atoms: Dy2Fe17N3, Y2Fe17N3, Ho2Fe17N3

### Co5CeH4
Space group Cmm2 (No. 35), 20 atoms in the conventional cell
Cell: a = 5.264 Å, b = 8.708 Å, c = 4.102 Å
Ce ×2; neighbours 8 H at 2.35–2.56 Å
Co ×4; neighbours 2 H at 1.68 Å, 5 Co at 2.36–2.58 Å
Co ×4; neighbours 4 H at 1.65–2.40 Å, 4 Co at 2.54–2.58 Å
Co ×2; neighbours 8 Co at 2.36–2.54 Å
H ×4; neighbours 2 Co at 1.65 Å, 2 Ce at 2.35–2.39 Å
H ×4; neighbours 4 Co at 1.68–2.40 Å, 2 Ce at 2.56 Å
Volume 94.0 Å³ per formula unit, formation energy -0.131 eV/atom

### Co5CeH3
Space group Cccm (No. 66), 36 atoms in the conventional cell
Cell: a = 5.120 Å, b = 8.675 Å, c = 8.035 Å
Ce ×4; neighbours 6 H at 2.32–2.52 Å
Co ×8; neighbours 3 H at 1.63–1.89 Å, 8 Co at 2.52–2.58 Å
Co ×8; neighbours 1 H at 1.76 Å, 6 Co at 2.41–2.58 Å
Co ×4; neighbours 8 Co at 2.41–2.52 Å
H ×8; neighbours 2 Co at 1.63 Å, 2 Ce at 2.32 Å
H ×4; neighbours 4 Co at 1.76–1.89 Å, 2 Ce at 2.52 Å
Volume 89.2 Å³ per formula unit, formation energy -0.137 eV/atom

### Ce2CoIn8
Space group P4/mmm (No. 123), 11 atoms in the conventional cell
Cell: a = 4.595 Å, c = 12.120 Å
Ce ×2; neighbours 12 In at 3.24–3.29 Å, 1 Co at 3.71 Å, 5 Ce at 4.59–4.70 Å
In ×2; neighbours 8 In at 3.25–3.28 Å, 4 Ce at 3.29 Å
In ×4; neighbours 2 Co at 2.70 Å, 7 In at 2.85–3.25 Å, 2 Ce at 3.24 Å
In ×2; neighbours 8 In at 3.24–3.28 Å, 4 Ce at 3.25 Å
Co ×1; neighbours 8 In at 2.70 Å, 2 Ce at 3.71 Å
Volume 255.9 Å³ per formula unit, formation energy -0.469 eV/atom
Same arrangement of atoms: Ho2CoIn8, Sm2CoIn8, Dy2FeGa8, Sc2CoGa8

### K5Co2CeN12O24
Space group Pnnn (No. 48), 88 atoms in the conventional cell
Cell: a = 10.168 Å, b = 10.250 Å, c = 10.670 Å
K ×4; neighbours 12 O at 2.83–2.90 Å
K ×2; neighbours 12 O at 2.71–3.18 Å
K ×2; neighbours 12 O at 2.68–3.27 Å
K ×2; neighbours 12 O at 2.71–3.34 Å
Ce ×2; neighbours 12 O at 2.60–2.74 Å
Co ×4; neighbours 6 N at 1.94–2.18 Å
N ×8; neighbours 2 O at 1.24–1.25 Å, 1 Co at 1.94 Å
N ×8; neighbours 2 O at 1.23–1.26 Å, 1 Co at 1.94 Å
N ×8; neighbours 2 O at 1.23–1.26 Å, 1 Co at 2.18 Å
O ×8; neighbours 1 N at 1.23 Å, 3 K at 2.68–3.18 Å
O ×8; neighbours 1 N at 1.24 Å, 3 K at 2.71–3.18 Å
O ×8; neighbours 1 N at 1.23 Å, 3 K at 2.71–3.34 Å
O ×8; neighbours 1 N at 1.26 Å, 1 Ce at 2.74 Å, 2 K at 2.87–3.10 Å
O ×8; neighbours 1 N at 1.25 Å, 1 Ce at 2.70 Å, 2 K at 2.87–3.27 Å
O ×8; neighbours 1 N at 1.26 Å, 1 Ce at 2.60 Å, 2 K at 2.83–3.14 Å
Volume 556.0 Å³ per formula unit, formation energy -0.839 eV/atom

### LaCeCo10
Space group Pmmm (No. 47), 12 atoms in the conventional cell
Cell: a = 3.988 Å, b = 4.961 Å, c = 8.681 Å
La ×1; neighbours 18 Co at 2.96–3.21 Å, 4 La at 3.99–4.96 Å, 4 Ce at 5.00 Å
Ce ×1; neighbours 18 Co at 2.72–3.18 Å, 4 Ce at 3.99–4.96 Å, 4 La at 5.00 Å
Co ×2; neighbours 9 Co at 2.42–3.25 Å, 1 Ce at 2.72 Å, 2 La at 2.97 Å
Co ×2; neighbours 9 Co at 2.42–2.82 Å, 2 Ce at 2.84 Å, 1 La at 2.96 Å
Co ×1; neighbours 8 Co at 2.42–2.48 Å, 4 Ce at 3.18 Å
Co ×1; neighbours 8 Co at 2.52–2.57 Å, 4 La at 3.18 Å
Co ×4; neighbours 8 Co at 2.42–2.52 Å, 2 Ce at 3.18 Å, 2 La at 3.21 Å
Volume 171.7 Å³ per formula unit, formation energy -0.056 eV/atom

### MgCe2Co9
Space group R3m (No. 160), 36 atoms in the conventional cell
Cell: a = 4.939 Å, c = 24.096 Å
Ce ×3; neighbours 18 Co at 2.85–3.23 Å, 1 Mg at 3.30 Å, 7 Ce at 3.47–4.94 Å
Ce ×3; neighbours 12 Co at 2.83–2.98 Å, 3 Mg at 3.12 Å, 7 Ce at 3.47–4.94 Å
Mg ×3; neighbours 12 Co at 2.82–3.01 Å, 4 Ce at 3.12–3.30 Å
Co ×3; neighbours 9 Co at 2.45–2.85 Å, 3 Ce at 2.85 Å
Co ×3; neighbours 9 Co at 2.46–2.85 Å, 3 Ce at 2.85 Å
Co ×9; neighbours 7 Co at 2.45–2.50 Å, 4 Ce at 2.83–3.23 Å, 1 Mg at 3.01 Å
Co ×9; neighbours 7 Co at 2.44–2.49 Å, 2 Mg at 2.82 Å, 3 Ce at 2.98–3.14 Å
Co ×3; neighbours 6 Co at 2.44–2.50 Å, 3 Mg at 2.92 Å, 3 Ce at 2.92 Å
Volume 169.7 Å³ per formula unit, formation energy -0.119 eV/atom
Same arrangement of atoms: MgLa2Ni9, MgPr2Ni9